# Mixtures of solids and their lowest-energy products at 0 K (calculated, from a machine-learned potential)

SmBr3 + AcBr3: no products of lower energy found
BiCl3 + 3 Cu → Bi + 3 CuCl   -20 ± 13 kJ/mol


2 Eu2S3 + 3 Ni → 4 EuS + Ni3S2   -194 ± 40 kJ/mol
Gd2S3 + Tm → 2 GdS + TmS   -163 ± 20 kJ/mol
BBr3 + SiBr4: no products of lower energy found
Er2Se3 + Pb: no products of lower energy found
Ce2S3 + Pu → 2 CeS + PuS   -142 ± 50 kJ/mol
SnSe2 + 2 Ca → Sn + 2 CaSe   -768 ± 18 kJ/mol


Cr2S3 + 9 Pt = 2 CrPt3 + 3 PtS   -0.02 ± 0.5 eV
LaF3 + Hf: no products of lower energy found
AsCl5 + 5 Rb = As + 5 RbCl   -19.05 ± 0.2 eV
OsO2 + PdO: no products of lower energy found
HoBr3 + Tl: no products of lower energy found
SnF4 + Ag: no products of lower energy found
3 XeF4 + 4 Tl = 3 Xe + 4 TlF3   -22.28 ± 0.4 eV
MoSe2 + IrSe2: no products of lower energy found


PdBr2 + Os: no products of lower energy found
2 GeO2 + 2 Mn = Ge + Mn2GeO4   -260 ± 15 kJ/mol
AuF3 + NbF5: no products of lower energy found
4 Rh2Se3 + 7 U = 8 Rh + U7Se12   -2047 ± 100 kJ/mol
NaI + TcI4: no products of lower energy found
Sb2O5 + Lu2O3 = 2 LuSbO4   -209 ± 19 kJ/mol
PrF3 + UF6: no products of lower energy found
4 AsCl3 + 3 Zr = 4 As + 3 ZrCl4   -1662 ± 40 kJ/mol


ZrSe2 + 3 CuSe ⟶ Cu3Se2 + ZrSe3   -7 ± 6 kcal/mol
9 Tm2S3 + 8 CuS ⟶ Tm10S19 + 8 CuTmS2   -12 ± 20 kcal/mol
NaCl + CCl3: no products of lower energy found
MoCl6 + PaCl5: no products of lower energy found
Sc2Te3 + Ga2Te3: no products of lower energy found
LaN + Pr ⟶ La + PrN   -6 ± 6 kcal/mol


HgCl2 + SbCl5: no products of lower energy found
Cs2Se + 2 H2Se ⟶ 2 H2 + Cs2Se3   -28 ± 11 kcal/mol
4 NiTe + 2 Pt ⟶ NiPt + Ni3Te2 + PtTe2   -12 ± 9 kcal/mol
TaBr5 + ZnBr2: no products of lower energy found